Relaxed crystal structures (calculated, ±0.05 eV per atom)

### MnOF
Space group P-1 (No. 2), 24 atoms in the conventional cell
Cell: a = 3.008 Å, b = 4.681 Å, c = 18.645 Å, α = 84.87 °, β = 87.82 °, γ = 88.43 °
Mn ×2 at 0.9864 0.0972 0.8779
Mn ×2 at 0.0121 0.9685 0.3743
Mn ×1 at 0.5000 0.5000 0.0000
Mn ×2 at 0.5239 0.4363 0.2486
Mn ×1 at 0.5000 0.5000 0.5000
O ×2 at 0.4848 0.7528 0.0712
O ×2 at 0.0043 0.6856 0.4508
O ×2 at 0.0289 0.6222 0.1995
O ×2 at 0.9804 0.7482 0.7021
F ×2 at 0.4994 0.7674 0.3277
F ×2 at 0.4754 0.8302 0.5790
F ×2 at 0.4487 0.8859 0.8310
F ×2 at 0.9820 0.7324 0.9493
Volume 32.6 Å³ per formula unit, formation energy −7.03 eV per formula unit

### RbOsO3
Space group Pm-3m (No. 221), 5 atoms in the conventional cell
Cell: a = 3.920 Å
Rb ×1 at 0.0000 0.0000 0.0000
Os ×1 at 0.5000 0.5000 0.5000
O ×3 at 0.0000 0.5000 0.5000
Volume 60.2 Å³ per formula unit, formation energy −6.20 eV per formula unit
Same arrangement of atoms: TlSrO3, SrEuO3, BeNpO3, CeGaO3

### RhSi2P4
Space group C2/m (No. 12), 14 atoms in the conventional cell
Cell: a = 6.490 Å, b = 7.250 Å, c = 5.508 Å, β = 118.37 °
Si ×4 at 0.4101 0.0000 0.6376
P ×8 at 0.5652 0.7249 0.8455
Rh ×2 at 0.0000 0.0000 0.5000
Volume 114.0 Å³ per formula unit, formation energy −1.98 eV per formula unit

### CeTe2O6
Space group P2_1/c (No. 14), 36 atoms in the conventional cell
Cell: a = 7.001 Å, b = 11.021 Å, c = 8.406 Å, β = 124.38 °
Ce ×4 at 0.2475 0.4095 0.5056
Te ×4 at 0.2265 0.0761 0.4626
Te ×4 at 0.6986 0.2252 0.9356
O ×4 at 0.0617 0.2219 0.3883
O ×4 at 0.3555 0.4026 0.8185
O ×4 at 0.0322 0.4764 0.2036
O ×4 at 0.5306 0.2494 0.1699
O ×4 at 0.5038 0.4020 0.4148
O ×4 at 0.8892 0.4036 0.4576
Volume 133.8 Å³ per formula unit, formation energy −18.19 eV per formula unit

### ZrRh
Space group Pm-3m (No. 221), 2 atoms in the conventional cell
Cell: a = 3.262 Å
Zr ×1 at 0.0000 0.0000 0.0000
Rh ×1 at 0.5000 0.5000 0.5000
Volume 34.7 Å³ per formula unit, formation energy −1.56 eV per formula unit
Same arrangement of atoms: TiCu, YRh, MnNi, ScCu

### InOF
Space group Fdd2 (No. 43), 48 atoms in the conventional cell
Cell: a = 8.313 Å, b = 10.145 Å, c = 7.021 Å
In ×16 at 0.5495 0.7501 0.2507
O ×16 at 0.7500 0.8868 0.2509
F ×16 at 0.8735 0.8744 0.6273
Volume 37.0 Å³ per formula unit, formation energy −6.94 eV per formula unit